# J3Al2Si3O12 in Ia-3d (No. 230): J = Mg, Ca, Sr and Ba (calculated, ±0.03 eV/atom)

- Mg3Al2Si3O12: a 11.401 Å, volume per formula unit 185.2 Å³, formation energy -3.281 eV/atom
- Ca3Al2Si3O12: a 11.804 Å, volume per formula unit 205.6 Å³, formation energy -3.462 eV/atom
- Sr3Al2Si3O12: a 12.100 Å, volume per formula unit 221.4 Å³, formation energy -3.363 eV/atom
- Ba3Al2Si3O12: a 12.469 Å, volume per formula unit 242.3 Å³, formation energy -3.180 eV/atom


# Relaxed crystal structures

### Na4Al2Sn2Si3S3O24
Space group P1 (No. 1), 114 atoms in the conventional cell
Cell: a = 8.587 Å, b = 8.630 Å, c = 21.902 Å, α = 89.47 °, β = 88.29 °, γ = 60.60 °
Na: neighbours 5 to 8 O at 2.21–3.02 Å
Al: neighbours 4 to 6 O at 1.70–2.16 Å
Si: neighbours 4 O at 1.58–1.67 Å
Sn: neighbours 6 O at 1.91–2.29 Å
S: neighbours 4 O at 1.43–1.52 Å
O: neighbours 0 to 1 Si at 1.58–1.67 Å, 0 to 1 Al at 1.70–2.16 Å, 0 to 2 Na at 2.21–3.02 Å, 0 to 1 S at 1.43–1.52 Å, 0 to 1 Sn at 1.91–2.29 Å
Volume 471.2 Å³ per formula unit, formation energy -2.338 eV/atom

### Na2Al4Sn4Si3S9O48
Space group P1 (No. 1), 210 atoms in the conventional cell
Cell: a = 8.276 Å, b = 14.288 Å, c = 22.086 Å, α = 89.61 °, β = 89.34 °, γ = 89.80 °
Na: neighbours 6 to 8 O at 2.22–3.05 Å
Al: neighbours 5 to 6 O at 1.70–2.20 Å
Si: neighbours 4 O at 1.58–1.66 Å
Sn: neighbours 6 O at 1.87–2.22 Å
S: neighbours 4 O at 1.44–1.50 Å
O: neighbours 0 to 1 Si at 1.58–1.66 Å, 0 to 1 Al at 1.70–2.20 Å, 0 to 2 Na at 2.22–3.05 Å, 0 to 1 Sn at 1.87–2.22 Å, 0 to 1 S at 1.44–1.50 Å
Volume 870.5 Å³ per formula unit, formation energy -2.079 eV/atom

### Na10Al2Ta6Si11SO48
Space group P1 (No. 1), 234 atoms in the conventional cell
Cell: a = 8.843 Å, b = 15.193 Å, c = 21.926 Å, α = 90.32 °, β = 90.11 °, γ = 90.06 °
Na: neighbours 6 to 8 O at 2.23–3.05 Å
Ta: neighbours 6 O at 1.85–2.22 Å
Al: neighbours 5 to 6 O at 1.79–2.10 Å
Si: neighbours 4 O at 1.57–1.68 Å
S: neighbours 4 O at 1.44–1.50 Å
O: neighbours 0 to 1 S at 1.44–1.50 Å, 0 to 1 Ta at 1.85–2.22 Å, 0 to 1 Si at 1.57–1.68 Å, 0 to 3 Na at 2.23–3.05 Å, 0 to 1 Al at 1.79–2.10 Å
Volume 981.9 Å³ per formula unit, formation energy -2.910 eV/atom

### Na4Al3TaSi3S3O24
Space group P1 (No. 1), 114 atoms in the conventional cell
Cell: a = 8.539 Å, b = 8.599 Å, c = 21.902 Å, α = 89.65 °, β = 87.32 °, γ = 60.76 °
Na: neighbours 5 to 8 O at 2.24–3.00 Å
Ta: neighbours 6 O at 1.83–2.16 Å
Al: neighbours 4 to 6 O at 1.73–2.21 Å
Si: neighbours 4 O at 1.55–1.67 Å
S: neighbours 4 O at 1.43–1.51 Å
O: neighbours 0 to 1 Si at 1.55–1.67 Å, 0 to 1 Al at 1.73–2.21 Å, 0 to 3 Na at 2.24–3.00 Å, 0 to 1 S at 1.43–1.51 Å, 0 to 1 Ta at 1.83–2.16 Å
Volume 467.1 Å³ per formula unit, formation energy -2.563 eV/atom


# Crystal structures of NaAlSi2O6 (±7 meV/atom)

a) C2/c, 99.4 Å³ per formula unit, relative energy 0 meV/atom
   Na: 8 O at 2.34–2.73 Å
   Al: 6 O at 1.85–1.98 Å
   Si: 4 O at 1.59–1.64 Å
   O: 1 to 2 Si at 1.59–1.64 Å, 1 to 2 Na at 2.34–2.73 Å, 0 to 2 Al at 1.85–1.98 Å
b) C2/c, 157.1 Å³ per formula unit, relative energy 39 meV/atom
   Na: 5 O at 2.33–2.98 Å
   Al: 4 O at 1.72–1.76 Å
   Si: 4 O at 1.58–1.65 Å
   O: 1 to 2 Si at 1.58–1.65 Å, 0 to 1 Al at 1.72–1.76 Å, 0 to 1 Na at 2.33–2.98 Å